Coordination of V by S alone, 365 crystal sites (computed, machine-learned potential)

neighbours	share
6	78%
4	18%
5	3%
other	1%

Coordination of W by F alone, 43 crystal sites

neighbours  share
4           7%
6           67%
7           23%
8           2%

Coordination of W by N alone, 187 crystal sites

neighbours  share
4           81%
6           8%
5           6%
3           4%
other       1%